# Lowest-energy products of mixtures of solids, 0 K (computed)

TcF4 + 2 Mg → Tc + 2 MgF2   -1273 ± 13 kJ/mol
ScI3 + Nb: no products of lower energy found
11 HoCl3 + 11 Tm → 6 Ho + Ho5Cl11 + 11 TmCl2   -1066 ± 80 kJ/mol
SnF2 + PrF3: no products of lower energy found
Bi2Se3 + FeSe → 2 BiSe + FeSe2   -22 ± 20 kJ/mol
Yb2S3 + Np → NpS + 2 YbS   -301 ± 50 kJ/mol
BeF2 + PdF4: no products of lower energy found
DyI3 + AgI: no products of lower energy found


4 GeS + Cs2S → 2 Ge + Cs2Ge2S5
Formation energies (kcal/mol): GeS −14.1; Cs2S −86.3; Ge 0.0; Cs2Ge2S5 −202.1.
ΔE = 2×(0.0) + 1×(−202.1) − 4×(−14.1) − 1×(−86.3) ≈ −59 ± 9 kcal/mol

2 EuBr3 + Zn → 2 EuBr2 + ZnBr2
Formation energies (kcal/mol): EuBr3 −175.4; Zn 0.0; EuBr2 −167.2; ZnBr2 −76.6.
ΔE = 2×(−167.2) + 1×(−76.6) − 2×(−175.4) − 1×(0.0) ≈ −60 ± 4 kcal/mol

Li2O + La: no products of lower energy found

Sb2S3 + 2 Lu → 2 Sb + Lu2S3
Formation energies (kcal/mol): Sb2S3 −35.2; Lu 0.0; Sb 0.0; Lu2S3 −269.6.
ΔE = 2×(0.0) + 1×(−269.6) − 1×(−35.2) − 2×(0.0) ≈ −234 ± 6 kcal/mol

2 BiF3 + 3 Cd → 2 Bi + 3 CdF2
Formation energies (kcal/mol): BiF3 −219; Cd 0; Bi 0; CdF2 −169.
ΔE = 2×(0) + 3×(−169) − 2×(−219) − 3×(0) = −69 ± 5 kcal/mol

Ho2Se3 + Re: no products of lower energy found

Al2S3 + K2S: no products of lower energy found

Cs2S + Rb2S: no products of lower energy found